Crystal structures (computed, ±5 kJ/mol per atom)

### LaPt
Space group Cmcm (No. 63), 8 atoms in the conventional cell
Cell: a = 3.967 Å, b = 11.087 Å, c = 4.510 Å
La ×4 at 0.0000 0.6367 0.7500
Pt ×4 at 0.0000 0.9119 0.7500
Volume 49.6 Å³ per formula unit, formation energy -206 kJ/mol

### LiH3B3PO9
Space group Pbcn (No. 60), 136 atoms in the conventional cell
Cell: a = 11.477 Å, b = 8.677 Å, c = 13.743 Å
Li ×4 at 0.0000 0.1801 0.7500
Li ×4 at 0.0000 0.4878 0.7500
B ×8 at 0.1460 0.0306 0.9178
B ×8 at 0.1461 0.5302 0.9244
B ×8 at 0.2435 0.0925 0.5577
P ×8 at 0.2332 0.3454 0.6748
H ×8 at 0.9797 0.0663 0.9163
H ×8 at 0.0237 0.5633 0.5785
H ×8 at 0.2035 0.2893 0.2928
O ×8 at 0.0452 0.5728 0.8797
O ×8 at 0.0473 0.0848 0.8748
O ×8 at 0.1135 0.3333 0.7159
O ×8 at 0.1416 0.9420 0.9988
O ×8 at 0.1481 0.5481 0.5095
O ×8 at 0.1731 0.7907 0.7494
O ×8 at 0.2310 0.0127 0.6522
O ×8 at 0.2487 0.2577 0.5778
O ×8 at 0.2478 0.4295 0.3767
Volume 171.1 Å³ per formula unit, formation energy -3731 kJ/mol

### Li9Co5Mn2O16
Space group P1 (No. 1), 32 atoms in the conventional cell
Cell: a = 2.826 Å, b = 5.714 Å, c = 16.087 Å, α = 91.00 °, β = 90.13 °, γ = 90.86 °
Li ×1 at 0.9989 0.5000 0.9951
Li ×1 at 0.5015 0.7492 0.1225
Li ×1 at 0.9913 0.0007 0.2550
Li ×1 at 0.5018 0.2518 0.8665
Li ×1 at 0.0092 0.9977 0.7462
Li ×1 at 0.4999 0.7632 0.6131
Li ×1 at 0.9950 0.5122 0.5033
Li ×1 at 0.5014 0.2270 0.3942
Li ×1 at 0.0032 0.9863 0.5022
Mn ×1 at 0.0005 0.0016 0.9983
Mn ×1 at 0.9912 0.4993 0.2529
Co ×1 at 0.4822 0.2530 0.1254
Co ×1 at 0.4961 0.7530 0.3790
Co ×1 at 0.5035 0.2489 0.6223
Co ×1 at 0.0089 0.5020 0.7484
Co ×1 at 0.5176 0.7478 0.8728
O ×1 at 0.5451 0.7571 0.9951
O ×1 at 0.9774 0.0256 0.1231
O ×1 at 0.4864 0.2704 0.2453
O ×1 at 0.0098 0.5225 0.8681
O ×1 at 0.5036 0.2767 0.7439
O ×1 at 0.9961 0.0292 0.6268
O ×1 at 0.4982 0.7462 0.4920
O ×1 at 0.9901 0.5128 0.3679
O ×1 at 0.4565 0.2473 0.0063
O ×1 at 0.9901 0.4808 0.1320
O ×1 at 0.4964 0.7241 0.2518
O ×1 at 0.0225 0.9793 0.8761
O ×1 at 0.5139 0.7284 0.7557
O ×1 at 0.0104 0.4794 0.6314
O ×1 at 0.5000 0.2535 0.5127
O ×1 at 0.0013 0.9729 0.3748
Volume 259.7 Å³ per formula unit, formation energy -5663 kJ/mol

### Mg14ZrSi
Space group P-6m2 (No. 187), 16 atoms in the conventional cell
Cell: a = 6.309 Å, c = 10.064 Å
Mg ×3 at 0.6768 0.8384 0.0000
Mg ×3 at 0.6609 0.8304 0.5000
Mg ×6 at 0.8263 0.1737 0.2566
Mg ×2 at 0.3333 0.6667 0.2408
Zr ×1 at 0.6667 0.3333 0.0000
Si ×1 at 0.6667 0.3333 0.5000
Volume 346.9 Å³ per formula unit, formation energy 47 kJ/mol